# Relaxed crystal structures (calculated, ±0.03 eV per atom)

### Cs2CuF4
Space group I4/mmm (No. 139), 14 atoms in the conventional cell
Cell: a = 4.294 Å, c = 14.012 Å
Cs ×4; neighbours 9 F at 2.97–3.07 Å
Cu ×2; neighbours 6 F at 1.89–2.15 Å
F ×4; neighbours 1 Cu at 1.89 Å, 5 Cs at 3.04–3.07 Å
F ×4; neighbours 2 Cu at 2.15 Å, 4 Cs at 2.97 Å
Volume 129.2 Å³ per formula unit, formation energy -17.83 eV per formula unit
Same arrangement of atoms: Eu2TiO4, K2MgF4, Tl2UO4, Ba2SnO4

### Cs2CuF6
Space group I4/mmm (No. 139), 18 atoms in the conventional cell
Cell: a = 6.107 Å, c = 9.217 Å
Cs ×4; neighbours 12 F at 3.08–3.18 Å
Cu ×2; neighbours 6 F at 1.78–1.90 Å
F ×8; neighbours 1 Cu at 1.78 Å, 4 Cs at 3.18 Å
F ×4; neighbours 1 Cu at 1.90 Å, 4 Cs at 3.08 Å
Volume 171.9 Å³ per formula unit, formation energy -18.34 eV per formula unit
Same arrangement of atoms: Cs2AgF6, Rb2CrF6, K2CrF6, Cs2CrF6

### CsCu2F6
Space group Fd-3m (No. 227), 72 atoms in the conventional cell
Cell: a = 10.112 Å
Cs ×8; neighbours 18 F at 3.11–3.62 Å
Cu ×16; neighbours 6 F at 1.91 Å
F ×48; neighbours 2 Cu at 1.91 Å, 3 Cs at 3.11–3.62 Å
Volume 129.2 Å³ per formula unit, formation energy -18.04 eV per formula unit
Same arrangement of atoms: CsOs2O6, CsW2O6, RbW2O6

### CsCu2F5
Space group P2_1/c (No. 14), 32 atoms in the conventional cell
Cell: a = 7.098 Å, b = 7.328 Å, c = 11.015 Å, β = 122.16 °
Cs ×4; neighbours 12 F at 2.92–3.76 Å
Cu ×4; neighbours 5 F at 1.86–2.20 Å
Cu ×2; neighbours 6 F at 1.91–2.23 Å
Cu ×2; neighbours 4 F at 1.88–1.91 Å
F ×4; neighbours 2 Cu at 1.86–2.23 Å, 3 Cs at 3.04–3.30 Å
F ×4; neighbours 2 Cu at 1.92–1.94 Å, 2 Cs at 3.34–3.58 Å
F ×4; neighbours 2 Cu at 1.89–1.95 Å, 3 Cs at 3.04–3.76 Å
F ×4; neighbours 2 Cu at 1.88–2.20 Å, 2 Cs at 2.94–2.99 Å
F ×4; neighbours 2 Cu at 1.91 Å, 2 Cs at 2.92–3.28 Å
Volume 121.3 Å³ per formula unit, formation energy -17.53 eV per formula unit

### Cs4Cu3F10
Space group C2/m (No. 12), 34 atoms in the conventional cell
Cell: a = 13.936 Å, b = 6.216 Å, c = 7.844 Å, β = 116.69 °
Cs ×4; neighbours 11 F at 3.09–3.46 Å
Cs ×4; neighbours 10 F at 2.96–3.13 Å
Cu ×2; neighbours 6 F at 1.91–2.29 Å
Cu ×4; neighbours 6 F at 1.86–2.23 Å
F ×8; neighbours 2 Cu at 1.91–2.23 Å, 4 Cs at 3.00–3.13 Å
F ×4; neighbours 2 Cu at 1.90–2.29 Å, 4 Cs at 3.13–3.22 Å
F ×4; neighbours 1 Cu at 1.86 Å, 5 Cs at 2.96–3.46 Å
F ×4; neighbours 2 Cu at 2.02 Å, 4 Cs at 3.12–3.15 Å
Volume 303.5 Å³ per formula unit, formation energy -41.64 eV per formula unit

### CsCuFeF6
Space group C2/m (No. 12), 36 atoms in the conventional cell
Cell: a = 12.504 Å, b = 7.082 Å, c = 7.452 Å, β = 123.10 °
Cs ×4; neighbours 18 F at 3.07–3.94 Å
Fe ×2; neighbours 6 F at 1.91–1.94 Å
Fe ×2; neighbours 6 F at 1.90–1.98 Å
Cu ×4; neighbours 6 F at 1.90–2.19 Å
F ×4; neighbours 2 Fe at 1.94–1.98 Å, 3 Cs at 3.41–3.60 Å
F ×4; neighbours 2 Cu at 1.90 Å, 3 Cs at 3.19–3.87 Å
F ×8; neighbours 1 Fe at 1.90 Å, 1 Cu at 2.19 Å, 3 Cs at 3.07–3.66 Å
F ×8; neighbours 1 Fe at 1.91 Å, 1 Cu at 1.95 Å, 3 Cs at 3.13–3.94 Å
Volume 138.2 Å³ per formula unit, formation energy -22.65 eV per formula unit